Li5EO4 in Pbca (No. 61): E = Cr, Mn, Fe, Co and Ni (computed, machine-learned potential, ±0.03 eV per atom)

- Li5CrO4: a 8.943 Å, b 9.021 Å, c 9.293 Å, E–O distance 1.87 Å, formation energy from the elements -20.81 eV per formula unit
- Li5MnO4: a 8.675 Å, b 9.275 Å, c 9.282 Å, E–O distance 1.85 Å, formation energy from the elements -20.63 eV per formula unit
- Li5FeO4: a 9.081 Å, b 9.130 Å, c 9.122 Å, E–O distance 1.86 Å, formation energy from the elements -20.47 eV per formula unit
- Li5CoO4: a 9.059 Å, b 9.084 Å, c 9.063 Å, E–O distance 1.81 Å, formation energy from the elements -19.02 eV per formula unit
- Li5NiO4: a 8.994 Å, b 9.102 Å, c 9.076 Å, E–O distance 1.82 Å, formation energy from the elements -18.18 eV per formula unit

---

Li5Co5L2O12 in C2 (No. 5): L = V, Cr, Mn, Fe and Ni (±0.03 eV/atom)

| compound | a (Å) | b (Å) | c (Å) | β (°) | volume per formula unit (Å³) | L–O distance (Å) | formation energy (eV/atom) |
| --- | --- | --- | --- | --- | --- | --- | --- |
| Li5Co5V2O12 | 4.986 | 8.920 | 9.707 | 101.4 | 211.6 | 1.85 | -1.911 |
| Li5Co5Cr2O12 | 4.943 | 8.682 | 9.657 | 100.8 | 203.5 | 1.94 | -1.827 |
| Li5Co5Mn2O12 | 4.970 | 8.717 | 9.674 | 100.9 | 205.8 | 1.91 | -1.781 |
| Li5Co5Fe2O12 | 4.959 | 8.619 | 9.696 | 100.3 | 203.9 | 1.99 | -1.691 |
| Li5Co5Ni2O12 | 4.945 | 8.526 | 9.526 | 100.2 | 197.6 | 1.89 | -1.576 |